## Lowest-energy products of mixtures of solids, 0 K (calculated)

CuBr2 + CeBr3: no products of lower energy found

YbCl3 + RhCl3: no products of lower energy found

HfBr4 + HgBr2: no products of lower energy found

BF3 + CeF3: no products of lower energy found

* * *

5 PtCl2 + 2 Pa → 5 Pt + 2 PaCl5
Formation energies (eV): PtCl2 -1.3727; Pa 0.0000; Pt 0.0000; PaCl5 -12.3152.
ΔE = 5×(0.0000) + 2×(-12.3152) − 5×(-1.3727) − 2×(0.0000) ≈ -17.77 ± 0.3 eV

PbO + Bi: no products of lower energy found

NiSe + GeSe2: no products of lower energy found

PtS + Sc2S3: no products of lower energy found

EuCl2 + Th: no products of lower energy found

BeCl2 + 2 Rb → Be + 2 RbCl
Formation energies (eV): BeCl2 -5.19; Rb 0.00; Be 0.00; RbCl -4.52.
ΔE = 1×(0.00) + 2×(-4.52) − 1×(-5.19) − 2×(0.00) = -3.85 ± 0.1 eV

AcI3 + Ce → Ac + CeI3
Formation energies (eV): AcI3 -6.64; Ce 0.00; Ac 0.00; CeI3 -6.81.
ΔE = 1×(0.00) + 1×(-6.81) − 1×(-6.64) − 1×(0.00) = -0.17 ± 0.1 eV

3 NiCl2 + 4 Mo → 3 MoCl2 + MoNi3
Formation energies (eV): NiCl2 -3.238; Mo 0.000; MoCl2 -3.214; MoNi3 -0.342.
ΔE = 3×(-3.214) + 1×(-0.342) − 3×(-3.238) − 4×(0.000) ≈ -0.27 ± 0.3 eV

Cs2S + Cr: no products of lower energy found

H2S + Ce2S3: no products of lower energy found